# Relaxed crystal structure (calculated, ±0.03 eV per atom)

Li6FeO3F3
Space group R3m (No. 160), 39 atoms in the conventional cell
Cell: a = 8.083 Å, c = 7.339 Å
Li ×18 at 0.3254 0.3134 0.6723; neighbours 2 O at 1.88 Å, 2 F at 1.92 Å
Fe ×3 at 0.0000 0.0000 0.9377; neighbours 3 O at 1.86 Å, 3 F at 2.39 Å
O ×9 at 0.5839 0.7919 0.5214; neighbours 1 Fe at 1.86 Å, 4 Li at 1.88 Å
F ×9 at 0.7938 0.2062 0.4880; neighbours 4 Li at 1.92 Å, 1 Fe at 2.39 Å
Volume 138.4 Å³ per formula unit, formation energy -31.83 eV per formula unit